Crystal structures of MnV2O4 (computed, from a machine-learned potential, ±1.1 kcal/mol)

a) Pnma, 69.2 Å³ per formula unit, energy above the lowest 10.9 kcal/mol; a = 9.143 Å, b = 2.909 Å, c = 10.408 Å
   Mn: 7 O at 2.24–2.35 Å
   V: 6 O at 1.94–2.07 Å
   O: 3 V at 1.94–2.07 Å, 1 to 2 Mn at 2.24–2.35 Å

b) I4_1/a, 76.7 Å³ per formula unit, energy above the lowest 0.0 kcal/mol; a = 6.036 Å, c = 8.423 Å
   Mn: 4 O at 2.03 Å
   V: 6 O at 2.00–2.06 Å
   O: 3 V at 2.00–2.06 Å, 1 Mn at 2.03 Å

c) R3m, 76.8 Å³ per formula unit, energy above the lowest 5.7 kcal/mol; a = 5.995 Å, c = 59.208 Å
   Mn: 4 to 6 O at 2.00–2.16 Å
   V: 4 to 6 O at 1.91–2.12 Å
   O: 2 to 4 V at 1.91–2.12 Å, 0 to 2 Mn at 2.00–2.16 Å

d) Fd-3m, 76.7 Å³ per formula unit, energy above the lowest 0.0 kcal/mol; a = 8.496 Å
   Mn: 4 O at 2.03 Å
   V: 6 O at 2.02 Å
   O: 3 V at 2.02 Å, 1 Mn at 2.03 Å

Relaxed crystal structures (±0.7 kcal/mol per atom)

Li6MnV3P6O24
Space group P1 (No. 1), 160 atoms in the conventional cell
Cell: a = 10.034 Å, b = 10.091 Å, c = 16.335 Å, α = 90.00 °, β = 89.79 °, γ = 71.37 °
Li: neighbours 5 to 7 O at 2.10–2.45 Å
Mn: neighbours 6 O at 1.90–2.15 Å
V: neighbours 6 O at 1.94–2.04 Å
P: neighbours 4 O at 1.52–1.56 Å
O: neighbours 1 P at 1.52–1.56 Å, 0 to 1 V at 1.94–2.04 Å, 1 to 2 Li at 2.10–2.45 Å, 0 to 1 Mn at 1.90–2.15 Å
Volume 391.8 Å³ per formula unit, formation energy -2375 kcal/mol

Li6MnV3P6O24
Space group P1 (No. 1), 80 atoms in the conventional cell
Cell: a = 9.602 Å, b = 9.711 Å, c = 9.744 Å, α = 86.35 °, β = 86.62 °, γ = 86.43 °
Li: neighbours 3 to 4 O at 1.83–2.49 Å
Mn: neighbours 6 O at 1.89–2.20 Å
V: neighbours 6 O at 1.83–2.11 Å, 0 to 2 V at 2.82–2.86 Å
P: neighbours 4 O at 1.50–1.59 Å
O: neighbours 1 P at 1.50–1.59 Å, 0 to 1 Mn at 1.89–2.20 Å, 0 to 3 Li at 1.83–2.49 Å, 0 to 2 V at 1.83–2.11 Å
Volume 451.8 Å³ per formula unit, formation energy -2372 kcal/mol

Li3MnVP3O12
Space group P1 (No. 1), 80 atoms in the conventional cell
Cell: a = 9.555 Å, b = 9.673 Å, c = 9.688 Å, α = 85.68 °, β = 87.30 °, γ = 85.89 °
Li: neighbours 3 to 4 O at 1.83–2.43 Å
Mn: neighbours 6 O at 1.86–2.27 Å, 0 to 1 V at 2.80 Å
V: neighbours 6 O at 1.90–2.08 Å, 0 to 2 V at 2.80–2.86 Å, 0 to 1 Mn at 2.80 Å
P: neighbours 4 O at 1.50–1.60 Å
O: neighbours 1 P at 1.50–1.60 Å, 0 to 2 Mn at 1.86–2.27 Å, 0 to 3 Li at 1.83–2.43 Å, 0 to 2 V at 1.90–2.08 Å
Volume 222.4 Å³ per formula unit, formation energy -1166 kcal/mol

LiMnVP4O14
Space group P1 (No. 1), 42 atoms in the conventional cell
Cell: a = 7.065 Å, b = 7.951 Å, c = 9.487 Å, α = 90.62 °, β = 111.03 °, γ = 91.52 °
Li ×1 at 0.6802 0.8718 0.7544; neighbours 4 O at 1.95–2.21 Å
Li ×1 at 0.3222 0.3635 0.2514; neighbours 4 O at 1.94–2.02 Å
Mn ×1 at 0.2663 0.0107 0.7415; neighbours 6 O at 1.89–2.24 Å
Mn ×1 at 0.2737 0.9902 0.2416; neighbours 6 O at 1.89–2.22 Å
V ×1 at 0.7244 0.4918 0.7557; neighbours 6 O at 1.86–1.96 Å
V ×1 at 0.7213 0.5103 0.2554; neighbours 6 O at 1.84–1.98 Å
P ×1 at 0.0987 0.7738 0.9376; neighbours 4 O at 1.51–1.59 Å
P ×1 at 0.4907 0.6785 0.9409; neighbours 4 O at 1.50–1.59 Å
P ×1 at 0.5200 0.1787 0.5545; neighbours 4 O at 1.51–1.59 Å
P ×1 at 0.0923 0.7794 0.4401; neighbours 4 O at 1.51–1.60 Å
P ×1 at 0.9112 0.2862 0.5561; neighbours 4 O at 1.48–1.61 Å
P ×1 at 0.4860 0.6850 0.4484; neighbours 4 O at 1.48–1.60 Å
P ×1 at 0.5095 0.1782 0.0565; neighbours 4 O at 1.50–1.60 Å
P ×1 at 0.9033 0.2872 0.0624; neighbours 4 O at 1.49–1.59 Å
O ×1 at 0.2581 0.6467 0.9176; neighbours 2 P at 1.59 Å
O ×1 at 0.0947 0.9324 0.8496; neighbours 1 P at 1.52 Å, 1 Mn at 1.94 Å
O ×1 at 0.3863 0.1806 0.8897; neighbours 1 P at 1.51 Å, 1 Mn at 1.89 Å
O ×1 at 0.5150 0.8471 0.8799; neighbours 1 P at 1.50 Å, 1 Li at 1.95 Å, 1 Mn at 2.24 Å
O ×1 at 0.5420 0.5325 0.8595; neighbours 1 P at 1.51 Å, 1 V at 1.91 Å
O ×1 at 0.8411 0.3258 0.8940; neighbours 1 P at 1.53 Å, 1 V at 1.86 Å
O ×1 at 0.8959 0.6789 0.8732; neighbours 1 P at 1.52 Å, 1 V at 1.96 Å, 1 Li at 2.21 Å
O ×1 at 0.1058 0.1996 0.6034; neighbours 1 P at 1.48 Å, 1 Mn at 2.08 Å
O ×1 at 0.1451 0.8302 0.6040; neighbours 1 P at 1.51 Å, 1 Mn at 1.89 Å
O ×1 at 0.4779 0.0411 0.6486; neighbours 1 P at 1.51 Å, 1 Li at 1.99 Å, 1 Mn at 2.00 Å
O ×1 at 0.5187 0.3535 0.6219; neighbours 1 P at 1.52 Å, 1 V at 1.87 Å
O ×1 at 0.6133 0.6745 0.6168; neighbours 1 P at 1.53 Å, 1 V at 1.95 Å, 1 Li at 1.96 Å
O ×1 at 0.9022 0.4391 0.6533; neighbours 1 P at 1.53 Å, 1 V at 1.90 Å
O ×1 at 0.7474 0.1488 0.5683; neighbours 2 P at 1.59–1.61 Å
O ×1 at 0.2554 0.6469 0.4319; neighbours 2 P at 1.60 Å
O ×1 at 0.0955 0.9274 0.3423; neighbours 1 P at 1.51 Å, 1 Mn at 1.89 Å
O ×1 at 0.3861 0.1780 0.3895; neighbours 1 P at 1.51 Å, 1 Li at 1.94 Å, 1 Mn at 1.98 Å
O ×1 at 0.5054 0.8547 0.3911; neighbours 1 P at 1.48 Å, 1 Mn at 2.08 Å
O ×1 at 0.5233 0.5398 0.3560; neighbours 1 P at 1.53 Å, 1 Li at 1.95 Å, 1 V at 1.97 Å
O ×1 at 0.8359 0.3388 0.3907; neighbours 1 P at 1.53 Å, 1 V at 1.87 Å
O ×1 at 0.8942 0.6780 0.3847; neighbours 1 P at 1.51 Å, 1 V at 1.89 Å
O ×1 at 0.1053 0.2088 0.1219; neighbours 1 P at 1.49 Å, 1 Li at 1.97 Å, 1 Mn at 2.22 Å
O ×1 at 0.1520 0.8077 0.1043; neighbours 1 P at 1.51 Å, 1 Mn at 1.91 Å
O ×1 at 0.4567 0.0361 0.1400; neighbours 1 P at 1.50 Å, 1 Mn at 1.90 Å
O ×1 at 0.5069 0.3488 0.1318; neighbours 1 P at 1.53 Å, 1 V at 1.98 Å, 1 Li at 2.02 Å
O ×1 at 0.6056 0.6686 0.1125; neighbours 1 P at 1.54 Å, 1 V at 1.84 Å
O ×1 at 0.8977 0.4471 0.1511; neighbours 1 P at 1.53 Å, 1 V at 1.92 Å
O ×1 at 0.7412 0.1525 0.0754; neighbours 2 P at 1.59 Å
Volume 248.6 Å³ per formula unit, formation energy -1191 kcal/mol

Li3MnVP3O12
Space group P1 (No. 1), 40 atoms in the conventional cell
Cell: a = 8.302 Å, b = 8.342 Å, c = 8.746 Å, α = 90.12 °, β = 117.26 °, γ = 119.62 °
Li ×1 at 0.9307 0.2730 0.8486; neighbours 4 O at 1.93–2.19 Å
Li ×1 at 0.1954 0.9252 0.8589; neighbours 4 O at 1.93–2.09 Å
Li ×1 at 0.5796 0.6581 0.8453; neighbours 4 O at 1.94–2.16 Å
Li ×1 at 0.4017 0.3242 0.1426; neighbours 4 O at 1.91–2.06 Å
Li ×1 at 0.8185 0.0812 0.1462; neighbours 4 O at 1.94–2.09 Å
Li ×1 at 0.0635 0.7300 0.1467; neighbours 4 O at 1.91–2.04 Å
Mn ×1 at 0.2960 0.1526 0.4393; neighbours 6 O at 1.87–2.20 Å
Mn ×1 at 0.7023 0.3510 0.0548; neighbours 6 O at 2.12–2.19 Å
V ×1 at 0.2988 0.6499 0.9483; neighbours 6 O at 1.95–2.04 Å
V ×1 at 0.7101 0.8532 0.5587; neighbours 6 O at 1.78–2.03 Å
P ×1 at 0.5049 0.9615 0.7469; neighbours 4 O at 1.50–1.56 Å
P ×1 at 0.7995 0.5524 0.7525; neighbours 4 O at 1.48–1.56 Å
P ×1 at 0.2023 0.2452 0.7463; neighbours 4 O at 1.51–1.55 Å
P ×1 at 0.7815 0.7469 0.2442; neighbours 4 O at 1.50–1.57 Å
P ×1 at 0.2212 0.4641 0.2553; neighbours 4 O at 1.51–1.57 Å
P ×1 at 0.4918 0.0306 0.2527; neighbours 4 O at 1.51–1.56 Å
O ×1 at 0.7048 0.1460 0.9037; neighbours 1 P at 1.54 Å, 2 Li at 1.93–2.09 Å, 1 Mn at 2.17 Å
O ×1 at 0.3468 0.8346 0.8062; neighbours 1 P at 1.54 Å, 1 Li at 1.96 Å, 1 V at 1.98 Å
O ×1 at 0.9830 0.5181 0.8080; neighbours 1 P at 1.55 Å, 1 Li at 1.94 Å, 1 V at 1.95 Å
O ×1 at 0.7674 0.5633 0.9124; neighbours 1 P at 1.55 Å, 2 Li at 1.95–2.04 Å, 1 Mn at 2.16 Å
O ×1 at 0.3462 0.2019 0.9046; neighbours 1 P at 1.55 Å, 2 Li at 1.93–2.06 Å, 1 Mn at 2.19 Å
O ×1 at 0.3866 0.0031 0.5800; neighbours 1 P at 1.50 Å, 1 Mn at 1.93 Å
O ×1 at 0.8789 0.7566 0.7260; neighbours 1 P at 1.56 Å, 1 Li at 1.94 Å, 1 V at 2.00 Å
O ×1 at 0.5973 0.3967 0.5879; neighbours 1 P at 1.48 Å, 1 Mn at 2.02 Å
O ×1 at 0.2930 0.4613 0.7974; neighbours 1 P at 1.54 Å, 1 Li at 1.94 Å, 1 V at 2.02 Å
O ×1 at 0.9713 0.1246 0.7167; neighbours 1 P at 1.55 Å, 1 Li at 1.93 Å, 1 V at 2.03 Å
O ×1 at 0.1899 0.1880 0.5756; neighbours 1 P at 1.51 Å, 1 Mn at 1.87 Å
O ×1 at 0.6011 0.8533 0.7158; neighbours 1 P at 1.56 Å, 1 V at 1.96 Å, 1 Li at 1.97 Å
O ×1 at 0.3870 0.1322 0.2731; neighbours 1 P at 1.54 Å, 1 Li at 1.96 Å, 1 Mn at 1.96 Å
O ×1 at 0.8030 0.8293 0.4185; neighbours 1 P at 1.57 Å, 1 V at 1.78 Å
O ×1 at 0.0003 0.8656 0.2622; neighbours 1 P at 1.51 Å, 1 Li at 1.91 Å, 1 Mn at 2.20 Å
O ×1 at 0.6884 0.5346 0.2129; neighbours 1 P at 1.50 Å, 1 Li at 1.91 Å, 1 Mn at 2.14 Å
O ×1 at 0.4412 0.6059 0.4233; neighbours 1 P at 1.51 Å, 1 V at 1.91 Å
O ×1 at 0.1402 0.2567 0.2693; neighbours 1 P at 1.54 Å, 1 Li at 1.98 Å, 1 Mn at 2.00 Å
O ×1 at 0.5847 0.9770 0.4224; neighbours 1 P at 1.51 Å, 1 V at 1.87 Å
O ×1 at 0.6261 0.7865 0.0896; neighbours 1 P at 1.56 Å, 1 V at 2.02 Å, 2 Li at 2.06–2.16 Å
O ×1 at 0.2531 0.4630 0.0917; neighbours 1 P at 1.57 Å, 2 Li at 1.99–2.19 Å, 1 V at 2.00 Å
O ×1 at 0.0514 0.5070 0.2145; neighbours 1 P at 1.51 Å, 1 Li at 1.92 Å, 1 Mn at 2.14 Å
O ×1 at 0.6623 0.1533 0.2080; neighbours 1 P at 1.51 Å, 1 Li at 1.94 Å, 1 Mn at 2.12 Å
O ×1 at 0.2983 0.8425 0.0928; neighbours 1 P at 1.56 Å, 2 Li at 1.98–2.09 Å, 1 V at 2.04 Å
Volume 223.6 Å³ per formula unit, formation energy -1181 kcal/mol

Li4Mn5VP6O24
Space group P1 (No. 1), 40 atoms in the conventional cell
Cell: a = 8.184 Å, b = 8.436 Å, c = 8.459 Å, α = 60.61 °, β = 89.76 °, γ = 63.89 °
Li ×1 at 0.2167 0.8925 0.3717; neighbours 6 O at 1.98–2.31 Å
Li ×1 at 0.8013 0.1369 0.6089; neighbours 5 O at 1.98–2.41 Å
Li ×1 at 0.7700 0.5036 0.8994; neighbours 4 O at 1.89–2.01 Å
Li ×1 at 0.6100 0.9402 0.2151; neighbours 5 O at 1.96–2.39 Å
Mn ×1 at 0.0681 0.8677 0.0271; neighbours 6 O at 2.07–2.65 Å
Mn ×1 at 0.0318 0.3335 0.3177; neighbours 5 O at 2.08–2.22 Å
Mn ×1 at 0.4834 0.0260 0.5147; neighbours 6 O at 2.05–2.66 Å
Mn ×1 at 0.4785 0.6785 0.1621; neighbours 6 O at 1.89–2.50 Å
Mn ×1 at 0.9830 0.6747 0.6626; neighbours 5 O at 2.07–2.49 Å
V ×1 at 0.5494 0.2940 0.8545; neighbours 6 O at 1.91–2.13 Å
P ×1 at 0.2939 0.4653 0.4629; neighbours 4 O at 1.52–1.57 Å
P ×1 at 0.2655 0.7716 0.7637; neighbours 4 O at 1.52–1.54 Å
P ×1 at 0.2186 0.1927 0.0418; neighbours 4 O at 1.52–1.55 Å
P ×1 at 0.7700 0.8088 0.9576; neighbours 4 O at 1.53–1.56 Å
P ×1 at 0.7485 0.2084 0.2449; neighbours 4 O at 1.52–1.55 Å
P ×1 at 0.7068 0.5527 0.5281; neighbours 4 O at 1.53–1.56 Å
O ×1 at 0.0501 0.8607 0.7178; neighbours 1 P at 1.54 Å, 1 Li at 2.04 Å, 2 Mn at 2.11–2.65 Å
O ×1 at 0.0361 0.3988 0.9079; neighbours 1 P at 1.53 Å, 1 Li at 1.94 Å, 1 Mn at 2.07 Å
O ×1 at 0.1447 0.6430 0.4764; neighbours 1 P at 1.52 Å, 1 Mn at 2.09 Å, 1 Li at 2.19 Å
O ×1 at 0.3159 0.5718 0.2575; neighbours 1 P at 1.57 Å, 2 Mn at 1.89–2.22 Å
O ×1 at 0.4829 0.3445 0.6063; neighbours 1 P at 1.52 Å, 1 V at 1.95 Å, 1 Li at 2.41 Å
O ×1 at 0.2440 0.3017 0.4857; neighbours 1 P at 1.53 Å, 2 Mn at 2.08–2.18 Å
O ×1 at 0.3089 0.8136 0.9114; neighbours 1 P at 1.54 Å, 2 Mn at 2.00–2.16 Å
O ×1 at 0.3256 0.8798 0.5905; neighbours 1 P at 1.52 Å, 1 Li at 1.99 Å, 1 Mn at 2.05 Å
O ×1 at 0.6360 0.7963 0.0834; neighbours 1 P at 1.53 Å, 1 Mn at 1.89 Å, 1 Li at 1.96 Å
O ×1 at 0.2731 0.1709 0.2295; neighbours 1 P at 1.55 Å, 2 Mn at 2.22–2.36 Å, 1 Li at 2.31 Å
O ×1 at 0.7718 0.0178 0.8832; neighbours 1 P at 1.56 Å, 1 Li at 2.09 Å, 1 V at 2.13 Å, 1 Mn at 2.19 Å
O ×1 at 0.6611 0.4489 0.1214; neighbours 1 P at 1.54 Å, 1 Li at 2.01 Å, 1 Mn at 2.05 Å
O ×1 at 0.3572 0.5361 0.8434; neighbours 1 P at 1.53 Å, 1 V at 1.91 Å
O ×1 at 0.1890 0.0051 0.0938; neighbours 1 P at 1.55 Å, 1 Li at 2.03 Å, 2 Mn at 2.07–2.50 Å
O ×1 at 0.7151 0.7967 0.7930; neighbours 1 P at 1.53 Å, 1 Li at 1.99 Å, 2 Mn at 2.28–2.49 Å
O ×1 at 0.3847 0.1719 0.9557; neighbours 1 P at 1.52 Å, 1 V at 1.99 Å, 1 Li at 2.17 Å
O ×1 at 0.6691 0.1348 0.4150; neighbours 1 P at 1.53 Å, 1 Li at 1.98 Å, 1 Mn at 2.08 Å
O ×1 at 0.7074 0.1367 0.1205; neighbours 1 P at 1.55 Å, 1 Li at 1.97 Å, 1 V at 2.02 Å
O ×1 at 0.7582 0.7208 0.4927; neighbours 1 P at 1.54 Å, 1 Li at 2.05 Å, 2 Mn at 2.11–2.66 Å
O ×1 at 0.5111 0.6890 0.3805; neighbours 1 P at 1.56 Å, 1 Mn at 1.92 Å, 2 Li at 2.23–2.39 Å
O ×1 at 0.6925 0.4477 0.7316; neighbours 1 P at 1.53 Å, 1 Li at 1.89 Å, 1 V at 2.03 Å
O ×1 at 0.8408 0.3859 0.4922; neighbours 1 P at 1.53 Å, 1 Li at 2.01 Å, 1 Mn at 2.20 Å
O ×1 at 0.9703 0.6372 0.0857; neighbours 1 P at 1.53 Å, 2 Mn at 2.15–2.26 Å
O ×1 at 0.9588 0.1204 0.3150; neighbours 1 P at 1.52 Å, 1 Li at 1.98 Å, 1 Mn at 2.14 Å
Volume 439.9 Å³ per formula unit, formation energy -2317 kcal/mol

Crystal structures of LiMn2V4O8 (±10 kJ/mol)

1) F-43m, 164.6 Å³ per formula unit, energy above the lowest 334.6 kJ/mol
   Li: 4 O at 1.69 Å
   Mn: 4 O at 2.07 Å
   Mn: 4 O at 2.04 Å
   V: 6 O at 1.99–2.18 Å, 3 V at 2.81 Å
   O: 1 Li at 1.69 Å, 1 Mn at 2.07 Å, 3 V at 2.18 Å
   O: 3 V at 1.99 Å, 1 Mn at 2.04 Å

2) R-3m, 156.2 Å³ per formula unit, energy above the lowest 0.0 kJ/mol
   Li: 6 O at 2.12 Å
   Mn: 4 O at 1.94–2.07 Å
   V: 6 O at 1.98–2.04 Å
   V: 6 O at 2.17 Å
   O: 3 V at 2.04–2.17 Å, 1 Mn at 2.07 Å, 1 Li at 2.12 Å
   O: 1 Mn at 1.94 Å, 3 V at 1.98 Å

Average Li voltages between lowest structures, 0 K (±0.19 V)

| composition without Li | step | Li per unit of it | voltage against Li metal (V) |
| --- | --- | --- | --- |
| MnVP3O12 | Li2MnVP3O12 to Li3MnVP3O12 | 2 to 3 | 4.02 |
| MnVP3O12 | Li3MnVP3O12 to Li4MnVP3O12 | 3 to 4 | 3.37 |
| MnVP4O14 | LiMnVP4O14 to Li2MnVP4O14 | 1 to 2 | 4.41 |
| MnVP4O14 | Li2MnVP4O14 to Li3MnVP4O14 | 2 to 3 | 3.67 |

Crystal structures of V3N2O8 (±2 kcal/mol)

A) P4bm, 191.6 Å³ per formula unit, relative energy 0.0 kcal/mol; a = 8.702 Å, c = 5.061 Å
   V: 4 to 5 O at 1.59–1.97 Å
   N: 1 O at 1.22 Å
   O: 1 to 2 V at 1.59–1.97 Å, 0 to 1 N at 1.22 Å

B) P1, 194.4 Å³ per formula unit, relative energy 26.9 kcal/mol; a = 5.019 Å, b = 8.794 Å, c = 8.813 Å, α = 90.1 °, β = 90.1 °, γ = 91.4 °
   V: 4 to 5 O at 1.58–1.99 Å
   N: 0 to 1 O at 1.24 Å
   O: 1 to 2 V at 1.58–1.99 Å, 0 to 1 N at 1.24 Å

C) P1, 195.6 Å³ per formula unit, relative energy 11.8 kcal/mol; a = 4.374 Å, b = 8.685 Å, c = 10.415 Å, α = 88.8 °, β = 81.5 °, γ = 89.9 °
   V: 4 O at 1.59–2.05 Å, 0 to 1 N at 2.00 Å
   N: 0 to 1 O at 1.20–1.23 Å, 0 to 1 V at 2.00 Å
   O: 1 to 2 V at 1.59–2.05 Å, 0 to 1 N at 1.20–1.23 Å